Crystal structures (calculated, machine-learned potential, ±0.03 eV per atom)

### Ni3Al4O12
Space group P-1 (No. 2), 38 atoms in the conventional cell
Cell: a = 5.521 Å, b = 5.688 Å, c = 13.700 Å, α = 92.08 °, β = 90.58 °, γ = 118.80 °
Al ×2 at 0.1421 0.8244 0.0550
Al ×2 at 0.4992 0.5196 0.3714
Al ×2 at 0.8435 0.1617 0.3359
Al ×2 at 0.6492 0.3448 0.1514
Ni ×2 at 0.1503 0.3301 0.1618
Ni ×1 at 0.5000 0.0000 0.5000
Ni ×2 at 0.6619 0.8439 0.1629
Ni ×1 at 0.0000 0.5000 0.5000
O ×2 at 0.3180 0.6559 0.0961
O ×2 at 0.6864 0.3469 0.4135
O ×2 at 0.0091 0.9718 0.7635
O ×2 at 0.8055 0.6573 0.0926
O ×2 at 0.1563 0.3535 0.4122
O ×2 at 0.4401 0.9467 0.7635
O ×2 at 0.4784 0.4838 0.2402
O ×2 at 0.8276 0.1807 0.5630
O ×2 at 0.1628 0.8102 0.9220
O ×2 at 0.3199 0.1687 0.0869
O ×2 at 0.6575 0.8617 0.4041
O ×2 at 0.0474 0.5615 0.7593
Volume 188.3 Å³ per formula unit, formation energy -38.64 eV per formula unit

### NiAlO3
Space group Cmc2_1 (No. 36), 60 atoms in the conventional cell
Cell: a = 9.102 Å, b = 5.285 Å, c = 11.162 Å
Al ×8 at 0.1660 0.4936 0.7523
Al ×4 at 0.0000 0.0075 0.2401
Ni ×8 at 0.8570 0.1885 0.4984
Ni ×4 at 0.0000 0.3792 0.9987
O ×8 at 0.1870 0.4836 0.9891
O ×4 at 0.0000 0.0416 0.0168
O ×8 at 0.1637 0.8265 0.1703
O ×4 at 0.0000 0.6308 0.6653
O ×8 at 0.1547 0.8255 0.8255
O ×4 at 0.0000 0.6623 0.3330
Volume 44.7 Å³ per formula unit, formation energy -10.16 eV per formula unit

### Ni3Al5O12
Space group P1 (No. 1), 40 atoms in the conventional cell
Cell: a = 5.591 Å, b = 5.601 Å, c = 13.840 Å, α = 87.64 °, β = 88.50 °, γ = 60.60 °
Al ×1 at 0.8234 0.8387 0.8337
Al ×1 at 0.9935 0.4964 0.0016
Al ×1 at 0.0074 0.4818 0.6230
Al ×1 at 0.3274 0.3381 0.8332
Al ×1 at 0.6725 0.1534 0.2946
Al ×1 at 0.9999 0.0016 0.4993
Al ×1 at 0.3262 0.8435 0.7012
Al ×1 at 0.1685 0.1686 0.1655
Al ×1 at 0.6798 0.6519 0.1660
Al ×1 at 0.9949 0.5205 0.3793
Ni ×1 at 0.3162 0.8224 0.9643
Ni ×1 at 0.6637 0.1683 0.6627
Ni ×1 at 0.8242 0.3389 0.8310
Ni ×1 at 0.3380 0.8305 0.3364
Ni ×1 at 0.5009 0.0011 0.4990
Ni ×1 at 0.1728 0.6598 0.1688
O ×1 at 0.6901 0.6626 0.9163
O ×1 at 0.9952 0.5059 0.7548
O ×1 at 0.1511 0.1987 0.9146
O ×1 at 0.1394 0.6482 0.9053
O ×1 at 0.5000 0.0112 0.7518
O ×1 at 0.3572 0.2997 0.5851
O ×1 at 0.4880 0.5007 0.7507
O ×1 at 0.6604 0.1687 0.8951
O ×1 at 0.8517 0.8253 0.5791
O ×1 at 0.6814 0.1448 0.4209
O ×1 at 0.9765 0.0049 0.7478
O ×1 at 0.8437 0.3032 0.5837
O ×1 at 0.0272 0.9858 0.2496
O ×1 at 0.1598 0.6978 0.4163
O ×1 at 0.1497 0.1751 0.4190
O ×1 at 0.3449 0.8367 0.1031
O ×1 at 0.3209 0.8558 0.5756
O ×1 at 0.5079 0.5008 0.2480
O ×1 at 0.4970 0.9854 0.2465
O ×1 at 0.6446 0.7019 0.4138
O ×1 at 0.8613 0.3513 0.0945
O ×1 at 0.8704 0.7969 0.0913
O ×1 at 0.0085 0.4961 0.2466
O ×1 at 0.3028 0.3664 0.0903
Volume 188.6 Å³ per formula unit, formation energy -48.89 eV per formula unit

### NiAl2O4
Space group Fd-3m (No. 227), 56 atoms in the conventional cell, origin choice 2
Cell: a = 8.061 Å
Al ×16 at 0.2500 0.7500 0.0000
Ni ×8 at 0.3750 0.8750 0.3750
O ×32 at 0.0142 0.7358 0.0142
Volume 65.5 Å³ per formula unit, formation energy -19.67 eV per formula unit

### NiAl2O4
Space group Cm (No. 8), 168 atoms in the conventional cell
Cell: a = 9.837 Å, b = 5.695 Å, c = 27.633 Å, β = 90.13 °
Al: neighbours 4 to 6 O at 1.76–2.00 Å
Ni: neighbours 4 to 6 O at 1.91–2.07 Å
O: neighbours 2 to 4 Al at 1.76–2.00 Å, 0 to 2 Ni at 1.91–2.07 Å
Volume 64.5 Å³ per formula unit, formation energy -19.88 eV per formula unit

### NiAl2O4
Space group Cm (No. 8), 84 atoms in the conventional cell
Cell: a = 9.841 Å, b = 5.696 Å, c = 13.814 Å, β = 90.14 °
Al ×4 at 0.0790 0.7517 0.8325
Al ×2 at 0.4988 0.5000 0.9964
Al ×2 at 0.5036 0.5000 0.6213
Al ×4 at 0.7505 0.7501 0.5007
Al ×2 at 0.1757 0.5000 0.2917
Al ×2 at 0.8254 0.5000 0.7119
Al ×4 at 0.9200 0.2521 0.1681
Al ×2 at 0.4970 0.5000 0.3777
Al ×2 at 0.1617 0.5000 0.0402
Ni ×2 at 0.8321 0.5000 0.9583
Ni ×2 at 0.1645 0.5000 0.6673
Ni ×2 at 0.3311 0.5000 0.8326
Ni ×2 at 0.8362 0.5000 0.3333
Ni ×2 at 0.0002 0.5000 0.5003
Ni ×2 at 0.6711 0.5000 0.1675
O ×4 at 0.9311 0.7701 0.9154
O ×2 at 0.5039 0.5000 0.7505
O ×2 at 0.6447 0.5000 0.9100
O ×2 at 0.9981 0.5000 0.7580
O ×4 at 0.0935 0.2482 0.5775
O ×4 at 0.2361 0.2474 0.7557
O ×2 at 0.1558 0.5000 0.9111
O ×2 at 0.1759 0.5000 0.4219
O ×2 at 0.3298 0.5000 0.5767
O ×4 at 0.7634 0.2456 0.2454
O ×2 at 0.6707 0.5000 0.4224
O ×4 at 0.9072 0.2478 0.4217
O ×2 at 0.8487 0.5000 0.0991
O ×2 at 0.8250 0.5000 0.5797
O ×2 at 0.0052 0.5000 0.2446
O ×2 at 0.3428 0.5000 0.0840
O ×4 at 0.0738 0.7608 0.0822
O ×2 at 0.4945 0.5000 0.2452
Volume 64.5 Å³ per formula unit, formation energy -19.89 eV per formula unit

### Ni2Al2O7
Space group Fd-3m (No. 227), 88 atoms in the conventional cell, origin choice 2
Cell: a = 9.083 Å
Al ×16 at 0.2500 0.7500 0.0000
Ni ×16 at 0.2500 0.2500 0.0000
O ×8 at 0.6250 0.1250 0.1250
O ×48 at 0.1250 0.9055 0.1250
Volume 93.7 Å³ per formula unit, formation energy -19.79 eV per formula unit

### NiAl2O4
Space group P2_1/c (No. 14), 28 atoms in the conventional cell
Cell: a = 5.651 Å, b = 8.141 Å, c = 5.683 Å, β = 90.24 °
Al ×2 at 0.0000 0.5000 0.5000
Al ×2 at 0.5000 0.0000 0.0000
Al ×4 at 0.7506 0.2533 0.2402
Ni ×4 at 0.7490 0.6247 0.9921
O ×4 at 0.7514 0.4793 0.7184
O ×4 at 0.2504 0.9877 0.2278
O ×4 at 0.5259 0.2665 0.4878
O ×4 at 0.0249 0.7659 0.0104
Volume 65.4 Å³ per formula unit, formation energy -19.68 eV per formula unit